Bond lengths by coordination number (calculated, machine-learned potential)

bond: Pb(II)–Te
neighbours: 6
average length, median (Å): 3.22
average length, middle 80% (Å): 3.11–3.26
crystals: 4
example: PbTe


Crystal structures (±5 kJ/mol per atom)

### PbTe
Space group P6_3/mmc (No. 194), 4 atoms in the conventional cell
Cell: a = 4.441 Å, c = 7.862 Å
Te ×2 at 0.3333 0.6667 0.2500; neighbours 6 Pb at 3.23 Å
Pb ×2 at 0.0000 0.0000 0.0000; neighbours 6 Te at 3.23 Å
Volume 67.1 Å³ per formula unit, formation energy -60 kJ/mol
Same arrangement of atoms: CdN, ZrN, PbS, CrS

### NaIn2Ga2PS5O24
Space group P1 (No. 1), 105 atoms in the conventional cell
Cell: a = 8.214 Å, b = 8.223 Å, c = 22.548 Å, α = 89.41 °, β = 89.72 °, γ = 60.34 °
Na: neighbours 6 to 7 O at 2.36–3.03 Å
In: neighbours 6 to 7 O at 2.01–2.95 Å
Ga: neighbours 6 O at 1.83–2.02 Å
P: neighbours 4 O at 1.51–1.54 Å
S: neighbours 4 O at 1.45–1.49 Å
O: neighbours 0 to 1 S at 1.45–1.49 Å, 0 to 1 Ga at 1.83–2.02 Å, 0 to 1 P at 1.51–1.54 Å, 0 to 1 Na at 2.36–3.03 Å, 0 to 2 In at 2.01–2.95 Å
Volume 441.1 Å³ per formula unit, formation energy -6303 kJ/mol

### MgY2Ga2
Space group P4/mbm (No. 127), 10 atoms in the conventional cell
Cell: a = 7.332 Å, c = 4.282 Å
Y ×4 at 0.6730 0.1730 0.5000; neighbours 6 Ga at 2.99–3.08 Å, 4 Mg at 3.46 Å, 7 Y at 3.59–4.28 Å
Mg ×2 at 0.0000 0.0000 0.0000; neighbours 4 Ga at 2.90 Å, 8 Y at 3.46 Å
Ga ×4 at 0.1252 0.6252 0.0000; neighbours 1 Ga at 2.60 Å, 2 Mg at 2.90 Å, 6 Y at 2.99–3.08 Å
Volume 115.1 Å³ per formula unit, formation energy -300 kJ/mol
Same arrangement of atoms: Ce2Si2Sn, Yb2InGe2, MgPr2Ge2, Er2CdGe2

### Ba2MgFeMoO6
Space group P-1 (No. 2), 11 atoms in the conventional cell
Cell: a = 5.292 Å, b = 5.592 Å, c = 6.264 Å, α = 116.05 °, β = 105.55 °, γ = 90.36 °
Ba ×2 at 0.3108 0.7916 0.5887; neighbours 10 O at 2.67–3.48 Å
Mg ×1 at 0.0000 0.5000 0.0000; neighbours 6 O at 1.99–2.29 Å
Fe ×1 at 0.0000 0.0000 0.0000; neighbours 4 O at 2.00–2.03 Å
Mo ×1 at 0.5000 0.5000 0.0000; neighbours 6 O at 1.96–2.12 Å
O ×2 at 0.7172 0.1881 0.8711; neighbours 1 Mg at 2.00 Å, 1 Fe at 2.03 Å, 1 Mo at 2.07 Å, 3 Ba at 2.67–3.38 Å
O ×2 at 0.7274 0.6786 0.8612; neighbours 1 Mg at 1.99 Å, 1 Fe at 2.00 Å, 1 Mo at 2.12 Å, 3 Ba at 2.67–3.48 Å
O ×2 at 0.7985 0.6594 0.3082; neighbours 1 Mo at 1.96 Å, 1 Mg at 2.29 Å, 4 Ba at 2.70–3.41 Å
Volume 158.8 Å³ per formula unit, formation energy -2519 kJ/mol


Crystal structure (±0.7 kcal/mol per atom)

MgPbTiO3
Space group P4mm (No. 99), 6 atoms in the conventional cell
Cell: a = 3.738 Å, c = 6.791 Å
Mg ×1 at 0.0000 0.0000 0.6329
Ti ×1 at 0.5000 0.5000 0.4156
Pb ×1 at 0.0000 0.0000 0.0808
O ×1 at 0.5000 0.5000 0.1566
O ×2 at 0.0000 0.5000 0.5222
Volume 94.9 Å³ per formula unit, formation energy −308 kcal/mol


CaPbTi2O6 polymorphs (±6 kJ/mol)

1) P4mm, 119.5 Å³ per formula unit, relative energy 17.4 kJ/mol; a = 3.855 Å, c = 8.041 Å
   Ca (0.500, 0.500, 0.039): 12 O at 2.42–3.10 Å
   Ti (0.000, 0.000, 0.259): 6 O at 1.81–2.19 Å
   Ti (0.000, 0.000, 0.767): 6 O at 1.77–2.27 Å
   Pb (0.500, 0.500, 0.528): 8 O at 2.55–2.75 Å
   O (0.500, 0.000, 0.221): 2 Ti at 1.95 Å, 2 Ca at 2.42 Å
   O (0.500, 0.000, 0.736): 2 Ti at 1.94 Å, 2 Pb at 2.55 Å, 2 Ca at 3.10 Å
   O (0.000, 0.000, 0.987): 2 Ti at 1.77–2.19 Å, 4 Ca at 2.76 Å
   O (0.000, 0.000, 0.484): 2 Ti at 1.81–2.27 Å, 4 Pb at 2.75 Å

2) Amm2, 123.7 Å³ per formula unit, relative energy 0.0 kJ/mol; a = 3.785 Å, b = 7.563 Å, c = 8.645 Å
   Ca (0.500, 0.500, 0.448): 8 O at 2.38–2.55 Å
   Ti (0.000, 0.246, 0.233): 6 O at 1.75–2.62 Å
   Pb (0.500, 0.500, 0.970): 8 O at 2.35–2.98 Å
   O (0.000, 0.204, 0.034): 2 Ti at 1.75–2.62 Å, 2 Ca at 2.55 Å, 2 Pb at 2.98 Å
   O (0.500, 0.745, 0.787): 2 Ti at 1.95 Å, 1 Ca at 2.38 Å, 1 Pb at 2.44 Å
   O (0.000, 0.500, 0.810): 2 Ti at 1.97 Å, 2 Pb at 2.35 Å
   O (0.000, 0.500, 0.257): 2 Ti at 1.93 Å, 2 Ca at 2.51 Å


MgPb2Ti4O9F2 polymorphs (±7 meV/atom)

1) Cm, 228.2 Å³ per formula unit, relative energy 0 meV/atom; a = 15.394 Å, b = 3.830 Å, c = 10.883 Å, β = 134.7 °
   Mg: 5 O at 1.99–2.02 Å
   Ti: 5 to 6 O at 1.80–2.24 Å, 0 to 1 F at 2.12–2.25 Å, 0 to 1 Ti at 2.76 Å
   Pb: 3 F at 2.39–2.92 Å, 3 to 5 O at 2.44–2.78 Å
   O: 1 to 3 Ti at 1.80–2.24 Å, 0 to 2 Pb at 2.44–2.78 Å, 0 to 2 Mg at 1.99–2.02 Å
   F: 1 Ti at 2.12–2.25 Å, 3 Pb at 2.39–2.92 Å

2) Cm, 224.0 Å³ per formula unit, relative energy 15 meV/atom; a = 15.017 Å, b = 3.915 Å, c = 10.519 Å, β = 133.6 °
   Mg: 1 F at 1.95 Å, 4 O at 1.97–2.12 Å
   Ti: 5 to 6 O at 1.77–2.60 Å, 0 to 1 F at 2.16–2.25 Å, 0 to 2 Ti at 2.82 Å
   Pb: 3 to 6 O at 2.39–2.97 Å, 2 to 3 F at 2.27–2.71 Å
   O: 2 to 3 Ti at 1.77–2.60 Å, 0 to 2 Pb at 2.39–2.97 Å, 0 to 2 Mg at 1.97–2.12 Å
   F: 1 Ti at 2.16–2.25 Å, 2 to 3 Pb at 2.27–2.71 Å, 0 to 1 Mg at 1.95 Å

3) Cm, 217.1 Å³ per formula unit, relative energy 0 meV/atom; a = 14.784 Å, b = 3.944 Å, c = 10.217 Å, β = 133.2 °
   Mg: 3 F at 1.88–2.00 Å, 2 O at 1.98–2.06 Å
   Ti: 5 to 6 O at 1.79–2.17 Å, 0 to 1 F at 2.01–2.25 Å, 0 to 2 Ti at 2.81 Å
   Pb: 5 to 8 O at 2.36–2.90 Å
   O: 2 to 3 Ti at 1.79–2.17 Å, 0 to 1 Mg at 1.98–2.06 Å, 0 to 2 Pb at 2.36–2.90 Å
   F: 1 to 2 Mg at 1.88–2.00 Å, 1 Ti at 2.01–2.25 Å

4) C2/m, 217.7 Å³ per formula unit, relative energy 16 meV/atom; a = 14.698 Å, b = 3.961 Å, c = 10.457 Å, β = 134.3 °
   Mg: 4 O at 1.98 Å
   Ti: 5 to 6 O at 1.79–2.09 Å, 0 to 1 F at 2.17 Å, 2 Ti at 2.81 Å
   Pb: 3 F at 2.25–2.93 Å, 5 O at 2.32–3.05 Å
   O: 0 to 2 Mg at 1.98 Å, 2 to 3 Ti at 1.79–2.09 Å, 0 to 2 Pb at 2.32–3.05 Å
   F: 1 Ti at 2.17 Å, 3 Pb at 2.25–2.93 Å


PbV2H6P2O14 polymorphs (±4 kcal/mol)

a) Cc, 264.1 Å³ per formula unit, energy above the lowest 1.2 kcal/mol; a = 8.807 Å, b = 8.756 Å, c = 13.698 Å, β = 90.9 °
   V: 6 O at 1.57–2.23 Å
   P: 4 O at 1.51–1.55 Å
   H: 1 O at 0.96–0.99 Å
   Pb: 7 O at 2.22–3.03 Å
   O: 0 to 1 V at 1.57–2.23 Å, 0 to 1 Pb at 2.22–3.03 Å, 0 to 1 P at 1.51–1.55 Å, 0 to 2 H at 0.96–0.99 Å
b) Cc, 266.2 Å³ per formula unit, energy above the lowest 0.0 kcal/mol; a = 8.804 Å, b = 8.776 Å, c = 13.812 Å, β = 93.8 °
   V: 6 O at 1.58–2.22 Å
   P: 4 O at 1.52–1.54 Å
   H: 1 O at 0.97–0.99 Å
   Pb: 5 O at 2.26–2.67 Å
   O: 0 to 1 V at 1.58–2.22 Å, 0 to 1 Pb at 2.26–2.67 Å, 0 to 1 P at 1.52–1.54 Å, 0 to 2 H at 0.97–0.99 Å


PbV6O15 polymorphs (±14 kJ/mol)

A) P2_1/c, 268.9 Å³ per formula unit, energy above the lowest 0.0 kJ/mol; a = 10.231 Å, b = 7.280 Å, c = 15.290 Å, β = 109.2 °
   V: 5 to 6 O at 1.59–2.40 Å
   Pb: 7 O at 2.37–2.79 Å
   O: 1 to 4 V at 1.59–2.40 Å, 0 to 2 Pb at 2.37–2.79 Å
B) Cm, 265.5 Å³ per formula unit, energy above the lowest 16.3 kJ/mol; a = 15.305 Å, b = 3.663 Å, c = 10.011 Å, β = 108.9 °
   V: 6 O at 1.58–2.61 Å
   Pb: 7 O at 2.38–2.68 Å
   O: 1 to 4 V at 1.58–2.61 Å, 0 to 2 Pb at 2.38–2.68 Å


Crystal structures (±0.7 kcal/mol per atom)

### Pb3V17O32
Space group P1 (No. 1), 52 atoms in the conventional cell
Cell: a = 3.355 Å, b = 11.336 Å, c = 16.392 Å, α = 106.69 °, β = 95.75 °, γ = 90.05 °
V ×1 at 0.1556 0.7401 0.2974
V ×1 at 0.1984 0.4815 0.3883
V ×1 at 0.8938 0.9804 0.7588
V ×1 at 0.6542 0.2355 0.2854
V ×1 at 0.0783 0.2699 0.1346
V ×1 at 0.7098 0.9616 0.4044
V ×1 at 0.4059 0.4969 0.7865
V ×1 at 0.5806 0.7703 0.1427
V ×1 at 0.4410 0.2137 0.8578
V ×1 at 0.6208 0.4974 0.2258
V ×1 at 0.3433 0.0878 0.5775
V ×1 at 0.9488 0.7280 0.8729
V ×1 at 0.3716 0.7475 0.7155
V ×1 at 0.1282 0.9983 0.2381
V ×1 at 0.8263 0.5120 0.6272
V ×1 at 0.8692 0.2576 0.7089
V ×1 at 0.7206 0.2499 0.4439
Pb ×1 at 0.0115 0.5005 0.0016
Pb ×1 at 0.5031 0.0052 0.9833
Pb ×1 at 0.7755 0.7863 0.5286
O ×1 at 0.4891 0.3110 0.9554
O ×1 at 0.6033 0.3103 0.1853
O ×1 at 0.2423 0.5994 0.4757
O ×1 at 0.9959 0.8314 0.9687
O ×1 at 0.1052 0.8077 0.1927
O ×1 at 0.1572 0.5634 0.3011
O ×1 at 0.0818 0.4416 0.1429
O ×1 at 0.7396 0.1242 0.4959
O ×1 at 0.8447 0.0690 0.6418
O ×1 at 0.9094 0.8269 0.7922
O ×1 at 0.6707 0.0974 0.3288
O ×1 at 0.8331 0.6846 0.6379
O ×1 at 0.5922 0.9487 0.1651
O ×1 at 0.3523 0.5562 0.6785
O ×1 at 0.4066 0.3219 0.7871
O ×1 at 0.6936 0.7814 0.3770
O ×1 at 0.3256 0.2461 0.6284
O ×1 at 0.6169 0.6661 0.2180
O ×1 at 0.6729 0.4227 0.3365
O ×1 at 0.4380 0.0398 0.8519
O ×1 at 0.1987 0.2973 0.3945
O ×1 at 0.3602 0.9034 0.6902
O ×1 at 0.1203 0.1710 0.2192
O ×1 at 0.1747 0.9297 0.3356
O ×1 at 0.2402 0.9440 0.4936
O ×1 at 0.9474 0.5538 0.8710
O ×1 at 0.8708 0.4316 0.7156
O ×1 at 0.9128 0.1675 0.8008
O ×1 at 0.0298 0.1696 0.0365
O ×1 at 0.7685 0.4085 0.5297
O ×1 at 0.4240 0.6844 0.8224
O ×1 at 0.5323 0.6691 0.0434
Volume 593.9 Å³ per formula unit, formation energy -2730 kcal/mol

---

### Pb2V2O7
Space group P2_1/c (No. 14), 44 atoms in the conventional cell
Cell: a = 7.064 Å, b = 7.124 Å, c = 13.289 Å, β = 105.89 °
V ×4 at 0.3860 0.6776 0.0845
V ×4 at 0.2037 0.9405 0.8912
Pb ×4 at 0.6692 0.8091 0.8449
Pb ×4 at 0.9453 0.5940 0.1314
O ×4 at 0.6026 0.9153 0.6536
O ×4 at 0.7014 0.1754 0.8417
O ×4 at 0.7863 0.5012 0.9517
O ×4 at 0.5961 0.2986 0.5315
O ×4 at 0.8486 0.8788 0.0372
O ×4 at 0.9991 0.6958 0.3401
O ×4 at 0.7274 0.9738 0.2095
Volume 160.8 Å³ per formula unit, formation energy -513 kcal/mol

---

### PbV6O15
Space group P2_1/c (No. 14), 88 atoms in the conventional cell
Cell: a = 10.231 Å, b = 7.280 Å, c = 15.290 Å, β = 109.20 °
V ×4 at 0.3929 0.3764 0.6362
V ×4 at 0.3768 0.8719 0.6238
V ×4 at 0.5941 0.1238 0.5850
V ×4 at 0.6048 0.6281 0.5841
V ×4 at 0.9101 0.1195 0.5368
V ×4 at 0.9087 0.6285 0.5307
Pb ×4 at 0.1083 0.3867 0.7411
O ×4 at 0.7160 0.1026 0.6853
O ×4 at 0.7127 0.6459 0.6880
O ×4 at 0.4222 0.1201 0.6177
O ×4 at 0.4226 0.6322 0.6179
O ×4 at 0.5463 0.3826 0.5739
O ×4 at 0.5418 0.8680 0.5565
O ×4 at 0.9675 0.1041 0.6486
O ×4 at 0.9708 0.6446 0.6436
O ×4 at 0.2740 0.8736 0.4892
O ×4 at 0.2854 0.3801 0.4830
O ×4 at 0.2394 0.8701 0.6506
O ×4 at 0.2252 0.3816 0.6292
O ×4 at 0.9318 0.3662 0.5131
O ×4 at 0.9174 0.8834 0.4960
O ×4 at 0.4826 0.1232 0.2485
Volume 268.9 Å³ per formula unit, formation energy -1172 kcal/mol

---

### Pb4V2O9
Space group Pnma (No. 62), 120 atoms in the conventional cell
Cell: a = 22.643 Å, b = 11.429 Å, c = 7.417 Å
V ×4 at 0.3218 0.7500 0.3710
V ×8 at 0.0950 0.4965 0.4961
V ×4 at 0.8174 0.2500 0.1253
Pb ×8 at 0.2566 0.0292 0.6491
Pb ×4 at 0.3351 0.7500 0.8388
Pb ×8 at 0.5770 0.4918 0.4885
Pb ×4 at 0.9857 0.7500 0.2382
Pb ×4 at 0.1540 0.7500 0.4187
Pb ×4 at 0.9882 0.2500 0.2527
O ×4 at 0.1873 0.2500 0.6392
O ×8 at 0.7114 0.3734 0.5453
O ×8 at 0.3296 0.4896 0.0141
O ×8 at 0.5740 0.8780 0.1156
O ×8 at 0.9963 0.1255 0.0076
O ×8 at 0.5610 0.0195 0.8008
O ×8 at 0.5822 0.1229 0.1408
O ×4 at 0.6060 0.2500 0.5642
O ×4 at 0.1232 0.7500 0.7298
O ×4 at 0.6573 0.7500 0.4132
O ×8 at 0.2285 0.6296 0.8458
Volume 239.9 Å³ per formula unit, formation energy -628 kcal/mol

---

### Pb2V3O9
Space group P1 (No. 1), 28 atoms in the conventional cell
Cell: a = 6.951 Å, b = 7.373 Å, c = 8.942 Å, α = 101.60 °, β = 103.59 °, γ = 116.19 °
V ×1 at 0.2415 0.4590 0.4892
V ×1 at 0.2509 0.9694 0.5111
V ×1 at 0.3924 0.4071 0.8393
V ×1 at 0.0996 0.5885 0.1614
V ×1 at 0.6532 0.1489 0.3207
V ×1 at 0.8365 0.8487 0.6788
Pb ×1 at 0.0655 0.0649 0.0909
Pb ×1 at 0.4282 0.9251 0.9080
Pb ×1 at 0.6577 0.6288 0.2432
Pb ×1 at 0.8375 0.3711 0.7577
O ×1 at 0.5827 0.6059 0.5876
O ×1 at 0.5440 0.0962 0.4727
O ×1 at 0.9129 0.3865 0.4096
O ×1 at 0.9498 0.9086 0.5300
O ×1 at 0.2050 0.2170 0.4275
O ×1 at 0.2772 0.7823 0.5704
O ×1 at 0.8421 0.3663 0.0469
O ×1 at 0.2675 0.3206 0.9682
O ×1 at 0.6943 0.9552 0.2237
O ×1 at 0.0361 0.8409 0.8311
O ×1 at 0.4558 0.1591 0.1684
O ×1 at 0.7882 0.0377 0.7744
O ×1 at 0.2758 0.5281 0.2919
O ×1 at 0.4267 0.2003 0.7305
O ×1 at 0.2182 0.6765 0.0296
O ×1 at 0.6504 0.6298 0.9557
O ×1 at 0.2227 0.4734 0.7084
O ×1 at 0.0687 0.7966 0.2731
Volume 187.2 Å³ per formula unit, formation energy -687 kcal/mol

---

### PbV12O30
Space group P1 (No. 1), 43 atoms in the conventional cell
Cell: a = 7.222 Å, b = 7.932 Å, c = 10.025 Å, α = 109.14 °, β = 90.04 °, γ = 103.09 °
V ×1 at 0.8313 0.3280 0.9059
V ×1 at 0.3329 0.3287 0.9023
V ×1 at 0.8572 0.4221 0.5897
V ×1 at 0.3560 0.4261 0.5882
V ×1 at 0.5545 0.2228 0.1162
V ×1 at 0.0583 0.2265 0.1156
V ×1 at 0.9398 0.7608 0.8799
V ×1 at 0.4389 0.7557 0.8778
V ×1 at 0.1384 0.5685 0.4055
V ×1 at 0.6458 0.5693 0.4067
V ×1 at 0.6694 0.6754 0.1030
V ×1 at 0.1694 0.6773 0.1028
Pb ×1 at 0.4924 0.0003 0.5966
O ×1 at 0.7689 0.1287 0.7848
O ×1 at 0.2977 0.1274 0.7809
O ×1 at 0.5992 0.3795 0.9463
O ×1 at 0.0883 0.3703 0.9424
O ×1 at 0.8016 0.2038 0.5308
O ×1 at 0.3036 0.2074 0.5254
O ×1 at 0.0008 0.0014 0.0072
O ×1 at 0.4994 0.9987 0.0069
O ×1 at 0.5507 0.2174 0.2745
O ×1 at 0.0603 0.2224 0.2743
O ×1 at 0.8690 0.4767 0.7773
O ×1 at 0.3692 0.4758 0.7743
O ×1 at 0.6234 0.4846 0.5721
O ×1 at 0.1202 0.4870 0.5721
O ×1 at 0.3187 0.2738 0.0776
O ×1 at 0.8182 0.2728 0.0802
O ×1 at 0.6900 0.7362 0.9259
O ×1 at 0.1778 0.7355 0.9254
O ×1 at 0.8756 0.5006 0.4192
O ×1 at 0.3802 0.5216 0.4277
O ×1 at 0.6291 0.5272 0.2211
O ×1 at 0.1348 0.5278 0.2199
O ×1 at 0.9464 0.7886 0.7299
O ×1 at 0.4457 0.7845 0.7232
O ×1 at 0.7091 0.7879 0.4722
O ×1 at 0.1842 0.7878 0.4709
O ×1 at 0.9087 0.6322 0.0597
O ×1 at 0.4068 0.6290 0.0480
O ×1 at 0.7112 0.8718 0.2200
O ×1 at 0.2252 0.8734 0.2199
Volume 526.6 Å³ per formula unit, formation energy -2296 kcal/mol